Relaxed crystal structures (calculated, from a machine-learned potential, ±3 kJ/mol per atom)

### CuCr2O7
Space group P2/c (No. 13), 60 atoms in the conventional cell
Cell: a = 10.105 Å, b = 8.087 Å, c = 10.098 Å, β = 93.53 °
Cr ×4 at 0.8481 0.7206 0.2180; neighbours 4 O at 1.60–1.77 Å
Cr ×4 at 0.8107 0.2184 0.1322; neighbours 4 O at 1.58–1.74 Å
Cr ×4 at 0.4991 0.7682 0.5490; neighbours 4 O at 1.59–1.78 Å
Cu ×4 at 0.1380 0.0755 0.0730; neighbours 5 O at 1.93–2.29 Å
Cu ×2 at 0.5000 0.5863 0.2500; neighbours 6 O at 1.94–2.32 Å
O ×4 at 0.8309 0.2426 0.5584; neighbours 1 Cr at 1.64 Å, 1 Cu at 1.93 Å
O ×4 at 0.1502 0.2456 0.2089; neighbours 1 Cr at 1.64 Å, 1 Cu at 1.94 Å
O ×2 at 0.0000 0.3849 0.7500; neighbours 2 Cr at 1.77 Å
O ×4 at 0.6155 0.1127 0.4063; neighbours 1 Cr at 1.59 Å
O ×4 at 0.1798 0.6106 0.9421; neighbours 1 Cr at 1.58 Å
O ×4 at 0.8525 0.1061 0.8015; neighbours 1 Cr at 1.63 Å, 1 Cu at 1.94 Å
O ×4 at 0.6505 0.8605 0.6107; neighbours 2 Cr at 1.74–1.78 Å
O ×4 at 0.5058 0.2449 0.6135; neighbours 1 Cr at 1.64 Å, 1 Cu at 1.94 Å
O ×4 at 0.4915 0.5864 0.6171; neighbours 1 Cr at 1.63 Å, 1 Cu at 1.94 Å
O ×4 at 0.0885 0.0811 0.4326; neighbours 1 Cr at 1.67 Å, 2 Cu at 1.94–2.29 Å
O ×4 at 0.2703 0.6060 0.2381; neighbours 1 Cr at 1.60 Å, 1 Cu at 2.32 Å
Volume 137.3 Å³ per formula unit, formation energy -1346 kJ/mol

### Cu5Cr2P4O18
Space group C2/m (No. 12), 58 atoms in the conventional cell
Cell: a = 12.903 Å, b = 6.331 Å, c = 8.253 Å, β = 112.01 °
Cr ×4 at 0.8926 0.5000 0.0289; neighbours 6 O at 1.89–1.99 Å
Cu ×8 at 0.8774 0.2417 0.7314; neighbours 5 O at 1.90–2.40 Å
Cu ×2 at 0.5000 0.5000 0.5000; neighbours 6 O at 1.88–2.38 Å
P ×4 at 0.8438 0.5000 0.4048; neighbours 4 O at 1.50–1.57 Å
P ×4 at 0.6266 0.5000 0.9109; neighbours 4 O at 1.51–1.55 Å
O ×4 at 0.5228 0.5000 0.7393; neighbours 1 P at 1.54 Å, 3 Cu at 1.88–2.40 Å
O ×4 at 0.7318 0.5000 0.8720; neighbours 1 P at 1.51 Å, 1 Cr at 1.99 Å
O ×8 at 0.8889 0.2962 0.5081; neighbours 1 P at 1.54 Å, 2 Cu at 1.94–2.38 Å
O ×8 at 0.8838 0.1927 0.9811; neighbours 1 P at 1.55 Å, 1 Cr at 1.98 Å, 1 Cu at 2.05 Å
O ×4 at 0.8641 0.5000 0.2376; neighbours 1 P at 1.50 Å, 1 Cr at 1.89 Å
O ×4 at 0.7853 0.0000 0.6389; neighbours 1 P at 1.57 Å, 2 Cu at 1.91 Å
O ×4 at 0.9444 0.5000 0.8362; neighbours 2 Cu at 1.90 Å, 2 Cr at 1.94–1.98 Å
Volume 312.5 Å³ per formula unit, formation energy -5524 kJ/mol

### Cu3Cr4P6O24
Space group P-1 (No. 2), 37 atoms in the conventional cell
Cell: a = 6.203 Å, b = 7.796 Å, c = 9.238 Å, α = 106.39 °, β = 107.28 °, γ = 100.93 °
Cr ×2 at 0.6189 0.5419 0.8908; neighbours 6 O at 1.87–2.03 Å
Cr ×2 at 0.0469 0.7103 0.5199; neighbours 6 O at 1.88–2.06 Å
Cu ×2 at 0.2832 0.8143 0.2948; neighbours 5 O at 1.90–2.11 Å
Cu ×1 at 0.0000 0.0000 0.0000; neighbours 6 O at 1.91–2.33 Å
P ×2 at 0.7754 0.8548 0.2353; neighbours 4 O at 1.49–1.56 Å
P ×2 at 0.5998 0.7620 0.6296; neighbours 4 O at 1.51–1.55 Å
P ×2 at 0.0978 0.6037 0.8365; neighbours 4 O at 1.48–1.56 Å
O ×2 at 0.7963 0.0573 0.3023; neighbours 1 P at 1.49 Å, 1 Cr at 1.91 Å
O ×2 at 0.7770 0.7991 0.0607; neighbours 1 P at 1.55 Å, 1 Cr at 2.00 Å, 1 Cu at 2.19 Å
O ×2 at 0.6411 0.2591 0.4991; neighbours 1 P at 1.55 Å, 1 Cr at 1.97 Å, 1 Cu at 2.09 Å
O ×2 at 0.0107 0.1892 0.6582; neighbours 1 P at 1.56 Å, 1 Cr at 1.98 Å, 1 Cu at 1.99 Å
O ×2 at 0.8830 0.4740 0.8430; neighbours 1 P at 1.54 Å, 1 Cr at 1.95 Å, 1 Cu at 2.11 Å
O ×2 at 0.8756 0.1960 0.0807; neighbours 1 P at 1.48 Å, 1 Cu at 1.91 Å
O ×2 at 0.9227 0.4470 0.3430; neighbours 1 P at 1.55 Å, 2 Cr at 1.99–2.06 Å
O ×2 at 0.2861 0.0360 0.2457; neighbours 1 P at 1.54 Å, 2 Cu at 1.90–2.33 Å
O ×2 at 0.3170 0.5474 0.9214; neighbours 1 P at 1.56 Å, 2 Cr at 1.98–2.01 Å
O ×2 at 0.2502 0.2918 0.4674; neighbours 1 P at 1.51 Å, 1 Cr at 1.88 Å
O ×2 at 0.4432 0.3650 0.2784; neighbours 1 P at 1.51 Å, 1 Cr at 1.87 Å
O ×2 at 0.4571 0.2632 0.7649; neighbours 1 P at 1.56 Å, 1 Cu at 1.99 Å, 1 Cr at 2.03 Å
Volume 390.6 Å³ per formula unit, formation energy -8024 kJ/mol

### CuCrP2O8
Space group P2_1/m (No. 11), 24 atoms in the conventional cell
Cell: a = 4.709 Å, b = 5.704 Å, c = 9.693 Å, β = 92.57 °
Cr ×2 at 0.5621 0.2500 0.7802; neighbours 6 O at 1.87–1.98 Å
Cu ×2 at 0.0930 0.7500 0.7168; neighbours 6 O at 1.87–2.47 Å
P ×2 at 0.5925 0.7500 0.9132; neighbours 4 O at 1.50–1.58 Å
P ×2 at 0.1183 0.2500 0.5950; neighbours 4 O at 1.49–1.57 Å
O ×2 at 0.3179 0.2500 0.9348; neighbours 1 P at 1.51 Å, 1 Cr at 1.93 Å
O ×2 at 0.2752 0.7500 0.8918; neighbours 1 P at 1.50 Å, 1 Cu at 1.87 Å
O ×4 at 0.7272 0.9674 0.8392; neighbours 1 P at 1.58 Å, 1 Cr at 1.87 Å, 1 Cu at 2.47 Å
O ×4 at 0.2927 0.0499 0.6701; neighbours 1 P at 1.57 Å, 1 Cr at 1.98 Å, 1 Cu at 2.01 Å
O ×2 at 0.8104 0.2500 0.6308; neighbours 1 P at 1.51 Å, 1 Cr at 1.90 Å
O ×2 at 0.8501 0.7500 0.5578; neighbours 1 P at 1.49 Å, 1 Cu at 1.88 Å
Volume 130.1 Å³ per formula unit, formation energy -2372 kJ/mol

### Cu3CrP4O16
Space group Pm (No. 6), 24 atoms in the conventional cell
Cell: a = 4.855 Å, b = 5.862 Å, c = 9.799 Å, β = 92.20 °
Cr ×1 at 0.9607 0.5000 0.7148; neighbours 6 O at 1.88–2.02 Å
Cu ×1 at 0.1146 0.0000 0.3087; neighbours 4 O at 1.82 Å
Cu ×1 at 0.3867 0.0000 0.7968; neighbours 4 O at 1.85–1.97 Å
Cu ×1 at 0.6225 0.5000 0.1940; neighbours 4 O at 1.81–1.83 Å
P ×1 at 0.0834 0.5000 0.3956; neighbours 4 O at 1.53 Å
P ×1 at 0.4129 0.5000 0.8949; neighbours 4 O at 1.50–1.57 Å
P ×1 at 0.5593 0.0000 0.1109; neighbours 4 O at 1.51–1.54 Å
P ×1 at 0.9400 0.0000 0.5966; neighbours 4 O at 1.50–1.58 Å
O ×1 at 0.1456 0.5000 0.5500; neighbours 1 P at 1.53 Å, 1 Cr at 1.88 Å
O ×2 at 0.2229 0.7025 0.3278; neighbours 1 P at 1.53 Å, 1 Cu at 1.83 Å
O ×1 at 0.2484 0.0000 0.6185; neighbours 1 P at 1.50 Å, 1 Cu at 1.85 Å
O ×1 at 0.2497 0.0000 0.1381; neighbours 1 P at 1.54 Å, 1 Cu at 1.82 Å
O ×2 at 0.2373 0.6919 0.8222; neighbours 1 P at 1.57 Å, 1 Cu at 1.97 Å, 1 Cr at 2.02 Å
O ×1 at 0.3760 0.5000 0.0478; neighbours 1 P at 1.52 Å, 1 Cu at 1.83 Å
O ×1 at 0.5940 0.0000 0.9587; neighbours 1 P at 1.51 Å, 1 Cu at 1.85 Å
O ×2 at 0.7125 0.2007 0.1809; neighbours 1 P at 1.54 Å, 1 Cu at 1.81 Å
O ×1 at 0.7131 0.5000 0.8641; neighbours 1 P at 1.50 Å, 1 Cr at 1.93 Å
O ×1 at 0.7694 0.5000 0.3692; neighbours 1 P at 1.54 Å, 1 Cu at 1.83 Å
O ×2 at 0.8065 0.2135 0.6672; neighbours 1 P at 1.58 Å, 1 Cr at 1.89 Å
O ×1 at 0.8653 0.0000 0.4447; neighbours 1 P at 1.52 Å, 1 Cu at 1.83 Å
Volume 278.6 Å³ per formula unit, formation energy -4181 kJ/mol

### CuCr2Ti3P6O24
Space group P1 (No. 1), 36 atoms in the conventional cell
Cell: a = 8.347 Å, b = 8.396 Å, c = 8.495 Å, α = 117.95 °, β = 91.72 °, γ = 118.95 °
Ti ×1 at 0.1431 0.7106 0.8540; neighbours 6 O at 1.86–2.13 Å
Ti ×1 at 0.3530 0.2939 0.6467; neighbours 6 O at 1.83–2.06 Å
Ti ×1 at 0.6453 0.7050 0.3509; neighbours 6 O at 1.85–2.12 Å
Cr ×1 at 0.9966 0.0027 0.0051; neighbours 6 O at 2.04–2.37 Å
Cr ×1 at 0.4958 0.0015 0.5009; neighbours 6 O at 2.10–2.45 Å
Cu ×1 at 0.8614 0.2976 0.1537; neighbours 6 O at 1.91–2.42 Å
P ×1 at 0.7558 0.5122 0.9643; neighbours 4 O at 1.48–1.55 Å
P ×1 at 0.0588 0.7933 0.5406; neighbours 4 O at 1.47–1.56 Å
P ×1 at 0.5399 0.7860 0.7422; neighbours 4 O at 1.50–1.54 Å
P ×1 at 0.9467 0.2099 0.4626; neighbours 4 O at 1.50–1.55 Å
P ×1 at 0.2459 0.4888 0.0393; neighbours 4 O at 1.51–1.54 Å
P ×1 at 0.4579 0.1990 0.2456; neighbours 4 O at 1.48–1.56 Å
O ×1 at 0.3225 0.3981 0.8816; neighbours 1 P at 1.53 Å, 1 Ti at 1.85 Å
O ×1 at 0.4632 0.5449 0.6499; neighbours 1 P at 1.53 Å, 1 Ti at 1.83 Å
O ×1 at 0.9237 0.6986 0.9554; neighbours 1 P at 1.55 Å, 1 Ti at 2.03 Å, 1 Cr at 2.13 Å
O ×1 at 0.1014 0.1778 0.5143; neighbours 1 P at 1.53 Å, 1 Ti at 1.86 Å
O ×1 at 0.8059 0.3800 0.9960; neighbours 1 P at 1.48 Å, 1 Cu at 1.91 Å
O ×1 at 0.5969 0.3607 0.7709; neighbours 1 P at 1.53 Å, 1 Ti at 1.95 Å, 1 Cr at 2.45 Å
O ×1 at 0.0562 0.8120 0.7297; neighbours 1 P at 1.54 Å, 1 Ti at 1.94 Å, 1 Cr at 2.37 Å
O ×1 at 0.2581 0.9967 0.5856; neighbours 1 P at 1.56 Å, 1 Ti at 1.99 Å, 1 Cr at 2.12 Å
O ×1 at 0.3802 0.8116 0.8118; neighbours 1 P at 1.54 Å, 1 Ti at 1.86 Å
O ×1 at 0.4290 0.1680 0.4118; neighbours 1 P at 1.56 Å, 1 Ti at 2.06 Å, 1 Cr at 2.13 Å
O ×1 at 0.7296 0.9262 0.8965; neighbours 1 P at 1.50 Å, 1 Cr at 2.04 Å, 1 Cu at 2.42 Å
O ×1 at 0.9936 0.4291 0.6304; neighbours 1 P at 1.54 Å, 1 Ti at 1.88 Å
O ×1 at 0.0484 0.6004 0.3911; neighbours 1 P at 1.47 Å, 1 Cu at 2.03 Å
O ×1 at 0.2600 0.0357 0.0835; neighbours 1 P at 1.55 Å, 1 Cr at 2.12 Å, 1 Ti at 2.13 Å
O ×1 at 0.5555 0.8294 0.5839; neighbours 1 P at 1.54 Å, 1 Cr at 2.11 Å, 1 Ti at 2.12 Å
O ×1 at 0.6093 0.1641 0.1872; neighbours 1 P at 1.48 Å, 1 Cu at 1.95 Å
O ×1 at 0.7471 0.0281 0.4407; neighbours 1 P at 1.55 Å, 1 Cr at 2.10 Å, 1 Ti at 2.11 Å
O ×1 at 0.9483 0.1951 0.2794; neighbours 1 P at 1.50 Å, 1 Cu at 1.96 Å, 1 Cr at 2.31 Å
O ×1 at 0.4086 0.6590 0.2304; neighbours 1 P at 1.53 Å, 1 Ti at 1.97 Å, 1 Cr at 2.40 Å
O ×1 at 0.1847 0.6168 0.0020; neighbours 1 P at 1.54 Å, 1 Ti at 1.87 Å
O ×1 at 0.8875 0.8058 0.4882; neighbours 1 P at 1.55 Å, 1 Ti at 1.86 Å
O ×1 at 0.0841 0.2987 0.0390; neighbours 1 P at 1.51 Å, 1 Cr at 2.09 Å, 1 Cu at 2.12 Å
O ×1 at 0.5124 0.4306 0.3103; neighbours 1 P at 1.55 Å, 1 Ti at 1.85 Å
O ×1 at 0.6934 0.6316 0.1242; neighbours 1 P at 1.55 Å, 1 Ti at 1.85 Å
Volume 434.0 Å³ per formula unit, formation energy -8892 kJ/mol